# Crystal structures (computed, machine-learned potential, ±0.07 eV/atom)

K3UH6C5NSO13
Space group P2_1/c (No. 14), 120 atoms in the conventional cell
Cell: a = 10.473 Å, b = 12.037 Å, c = 14.091 Å, β = 114.17 °
K ×4 at 0.1427 0.4037 0.9214; neighbours 9 O at 2.72–3.53 Å
K ×4 at 0.1351 0.1042 0.1051; neighbours 7 O at 2.64–2.89 Å
K ×4 at 0.4890 0.0752 0.3494; neighbours 6 O at 2.76–3.23 Å, 2 S at 3.36–3.40 Å
U ×4 at 0.7723 0.1016 0.1881; neighbours 6 O at 1.78–2.40 Å, 1 N at 2.42 Å
H ×4 at 0.3187 0.3607 0.4790; neighbours 1 O at 0.98 Å
H ×4 at 0.5628 0.3545 0.0706; neighbours 1 O at 0.97 Å
H ×4 at 0.4185 0.3038 0.0369; neighbours 1 O at 0.98 Å
H ×4 at 0.4348 0.1348 0.0907; neighbours 1 O at 0.97 Å
H ×4 at 0.7726 0.3445 0.0334; neighbours 1 O at 0.97 Å
H ×4 at 0.1751 0.8614 0.5534; neighbours 1 O at 0.97 Å
C ×4 at 0.8733 0.1786 0.8372; neighbours 2 O at 1.22–1.28 Å, 1 C at 1.55 Å
C ×4 at 0.5935 0.1297 0.9119; neighbours 1 N at 1.18 Å, 1 S at 1.62 Å
C ×4 at 0.2073 0.1661 0.7800; neighbours 2 O at 1.23–1.29 Å, 1 C at 1.55 Å
C ×4 at 0.1422 0.3830 0.1682; neighbours 2 O at 1.22–1.28 Å, 1 C at 1.55 Å
C ×4 at 0.2091 0.6293 0.7729; neighbours 2 O at 1.23–1.29 Å, 1 C at 1.55 Å
S ×4 at 0.4709 0.6604 0.7109; neighbours 1 C at 1.62 Å, 2 K at 3.36–3.40 Å
N ×4 at 0.3590 0.6082 0.4985; neighbours 1 C at 1.18 Å, 1 U at 2.42 Å
O ×4 at 0.6099 0.4025 0.7032; neighbours 1 U at 1.80 Å, 1 K at 2.84 Å
O ×4 at 0.2260 0.9714 0.2859; neighbours 1 C at 1.23 Å, 3 K at 2.82–2.83 Å
O ×4 at 0.2432 0.4091 0.3509; neighbours 1 C at 1.29 Å, 1 U at 2.37 Å
O ×4 at 0.1206 0.4880 0.1659; neighbours 1 C at 1.28 Å, 1 U at 2.34 Å, 1 K at 2.84 Å
O ×4 at 0.9331 0.3928 0.6732; neighbours 1 U at 1.78 Å, 2 K at 2.66–3.28 Å
O ×4 at 0.6520 0.8283 0.9516; neighbours 2 H at 0.97 Å, 2 K at 2.78–3.53 Å
O ×4 at 0.2547 0.7974 0.3456; neighbours 1 C at 1.29 Å, 1 U at 2.40 Å
O ×4 at 0.2182 0.2668 0.7941; neighbours 1 C at 1.23 Å, 3 K at 2.78–3.23 Å
O ×4 at 0.8802 0.2149 0.3386; neighbours 1 C at 1.28 Å, 1 U at 2.38 Å, 1 K at 2.89 Å
O ×4 at 0.4647 0.1269 0.5328; neighbours 2 H at 0.97 Å, 3 K at 2.77–3.10 Å
O ×4 at 0.2323 0.8945 0.5217; neighbours 2 H at 0.97 Å, 2 K at 2.76–2.77 Å
O ×4 at 0.9251 0.3836 0.4120; neighbours 1 C at 1.22 Å, 2 K at 2.71 Å
O ×4 at 0.8843 0.6769 0.9077; neighbours 1 C at 1.22 Å, 2 K at 2.64–2.72 Å
Volume 405.2 Å³ per formula unit, formation energy -1.529 eV/atom

Tb2Zr2O7
Space group P4_12_12 (No. 92), 44 atoms in the conventional cell
Cell: a = 7.266 Å, c = 12.539 Å
Tb ×8 at 0.1401 0.6237 0.1346; neighbours 7 O at 2.21–2.54 Å
Zr ×8 at 0.1019 0.8734 0.5950; neighbours 5 O at 1.98–2.27 Å
O ×8 at 0.0716 0.9086 0.4157; neighbours 2 Zr at 2.02–2.27 Å, 2 Tb at 2.33–2.44 Å
O ×8 at 0.0829 0.3234 0.0738; neighbours 1 Zr at 1.98 Å, 3 Tb at 2.35–2.54 Å
O ×8 at 0.1530 0.6375 0.9541; neighbours 1 Zr at 2.00 Å, 2 Tb at 2.21–2.27 Å
O ×4 at 0.1478 0.8522 0.7500; neighbours 2 Zr at 1.98 Å
Volume 165.5 Å³ per formula unit, formation energy -3.704 eV/atom
Same arrangement of atoms: Y2Hf2O7, Dy2Zr2O7, Pb2Tb2O7, Tb2Ti2O7

NbPd
Space group R-3m (No. 166), 6 atoms in the conventional cell
Cell: a = 2.833 Å, c = 13.855 Å
Nb ×3 at 0.6667 0.3333 0.3333; neighbours 6 Pd at 2.83 Å, 6 Nb at 2.83 Å
Pd ×3 at 0.0000 0.0000 0.5000; neighbours 6 Nb at 2.83 Å, 6 Pd at 2.83 Å
Volume 32.1 Å³ per formula unit, formation energy -0.141 eV/atom
Same arrangement of atoms: HoTh, VPt, RePt, TcPt

* * *

# Crystal structures (±3 kJ/mol per atom)

### CaEuHf4O12
Space group Cm (No. 8), 36 atoms in the conventional cell
Cell: a = 7.676 Å, b = 8.140 Å, c = 8.287 Å, β = 90.50 °
Ca ×2; neighbours 6 O at 2.25–2.73 Å
Eu ×2; neighbours 10 O at 2.32–3.14 Å
Hf ×4; neighbours 6 O at 2.01–2.19 Å
Hf ×4; neighbours 6 O at 1.98–2.28 Å
O ×4; neighbours 2 Hf at 2.01–2.07 Å, 1 Eu at 2.32 Å
O ×4; neighbours 2 Hf at 2.03–2.07 Å, 1 Eu at 2.41 Å
O ×2; neighbours 2 Hf at 2.17 Å, 1 Eu at 2.36 Å, 1 Ca at 2.52 Å
O ×2; neighbours 2 Hf at 2.03 Å, 1 Ca at 2.28 Å
O ×2; neighbours 2 Hf at 1.98 Å, 1 Ca at 2.36 Å
O ×2; neighbours 2 Hf at 2.28 Å, 1 Eu at 2.57 Å, 1 Ca at 2.73 Å
O ×4; neighbours 2 Hf at 2.00–2.04 Å, 1 Ca at 2.25 Å
O ×4; neighbours 2 Hf at 2.18 Å, 2 Eu at 2.57–3.14 Å
Volume 258.9 Å³ per formula unit, formation energy -5416 kJ/mol

### Na2CeO3
Space group P4/mmm (No. 123), 6 atoms in the conventional cell
Cell: a = 4.517 Å, c = 4.645 Å
Na ×2; neighbours 4 O at 2.26–2.32 Å
Ce ×1; neighbours 6 O at 2.26–2.32 Å
O ×2; neighbours 2 Ce at 2.26 Å, 2 Na at 2.32 Å
O ×1; neighbours 4 Na at 2.26 Å, 2 Ce at 2.32 Å
Volume 94.8 Å³ per formula unit, formation energy -1469 kJ/mol
Same arrangement of atoms: Na2PrO3

### NiLaO3
Space group Pm-3m (No. 221), 5 atoms in the conventional cell
Cell: a = 3.801 Å
La ×1; neighbours 12 O at 2.69 Å
Ni ×1; neighbours 6 O at 1.90 Å
O ×3; neighbours 2 Ni at 1.90 Å, 4 La at 2.69 Å
Volume 54.9 Å³ per formula unit, formation energy -1191 kJ/mol
Same arrangement of atoms: ZnLaO3, Mg3SbN, PdAcO3, CsPrO3

### MgMo2W2Te4Se2S2
Space group P1 (No. 1), 13 atoms in the conventional cell
Cell: a = 3.362 Å, b = 3.362 Å, c = 39.453 Å, α = 87.60 °, β = 87.61 °, γ = 60.01 °
Mg ×1; neighbours 1 S at 2.70 Å, 1 Se at 2.81 Å
Te ×1; neighbours 3 W at 2.69 Å
Te ×1; neighbours 3 Mo at 2.69 Å
Te ×1; neighbours 3 Mo at 2.69 Å
Te ×1; neighbours 3 W at 2.69 Å
Mo ×1; neighbours 6 Te at 2.69 Å, 6 Mo at 3.36 Å
Mo ×1; neighbours 6 Se at 2.54 Å
W ×1; neighbours 6 S at 2.45 Å
W ×1; neighbours 6 Te at 2.69 Å, 6 W at 3.36 Å
Se ×1; neighbours 3 Mo at 2.54 Å, 1 Mg at 2.81 Å
Se ×1; neighbours 3 Mo at 2.54 Å
S ×1; neighbours 3 W at 2.45 Å, 1 Mg at 2.70 Å
S ×1; neighbours 3 W at 2.45 Å
Volume 385.7 Å³ per formula unit, formation energy -507 kJ/mol